Relaxed crystal structures (computed, machine-learned potential, ±0.05 eV/atom)

Li3FeVH2P2O10
Space group P1 (No. 1), 19 atoms in the conventional cell
Cell: a = 5.169 Å, b = 5.346 Å, c = 7.417 Å, α = 106.81 °, β = 109.09 °, γ = 95.80 °
Li ×1 at 0.7976 0.4214 0.8522; neighbours 5 O at 1.94–2.39 Å
Li ×1 at 0.2592 0.6069 0.3183; neighbours 4 O at 1.95–2.07 Å
Li ×1 at 0.4830 0.8409 0.1369; neighbours 6 O at 1.96–2.40 Å
V ×1 at 0.9951 0.0007 0.4983; neighbours 6 O at 1.94–2.12 Å
Fe ×1 at 0.9974 0.0039 0.9897; neighbours 6 O at 2.07–2.20 Å
P ×1 at 0.6737 0.3630 0.2171; neighbours 4 O at 1.51–1.55 Å
P ×1 at 0.3196 0.6211 0.7513; neighbours 4 O at 1.52–1.55 Å
H ×1 at 0.3359 0.0846 0.3617; neighbours 1 O at 0.97 Å
H ×1 at 0.6435 0.9621 0.6516; neighbours 1 O at 0.97 Å
O ×1 at 0.8363 0.0614 0.7074; neighbours 1 H at 0.97 Å, 1 V at 1.94 Å, 1 Li at 1.98 Å, 1 Fe at 2.11 Å
O ×1 at 0.7326 0.1967 0.3598; neighbours 1 P at 1.55 Å, 1 V at 2.00 Å, 1 Li at 2.07 Å
O ×1 at 0.3101 0.3279 0.6450; neighbours 1 P at 1.52 Å, 1 V at 2.01 Å, 1 Li at 2.39 Å
O ×1 at 0.3861 0.2331 0.0554; neighbours 1 P at 1.51 Å, 1 Fe at 2.07 Å, 1 Li at 2.40 Å
O ×1 at 0.9040 0.3662 0.1285; neighbours 1 P at 1.54 Å, 2 Li at 1.95–2.06 Å, 1 Fe at 2.10 Å
O ×1 at 0.1193 0.6566 0.8653; neighbours 1 P at 1.53 Å, 2 Li at 1.94–2.14 Å, 1 Fe at 2.08 Å
O ×1 at 0.6177 0.7402 0.9131; neighbours 1 P at 1.54 Å, 2 Li at 1.96–2.03 Å, 1 Fe at 2.10 Å
O ×1 at 0.6670 0.6555 0.3291; neighbours 1 P at 1.55 Å, 2 Li at 2.01–2.07 Å, 1 V at 2.12 Å
O ×1 at 0.2573 0.7658 0.5937; neighbours 1 P at 1.55 Å, 1 Li at 1.98 Å, 1 V at 2.04 Å
O ×1 at 0.1690 0.9430 0.2827; neighbours 1 H at 0.97 Å, 2 Li at 1.97–2.26 Å, 1 V at 2.04 Å, 1 Fe at 2.20 Å
Volume 181.0 Å³ per formula unit, formation energy -2.286 eV/atom

LiFeVH2P2O10
Space group P-1 (No. 2), 34 atoms in the conventional cell
Cell: a = 5.203 Å, b = 7.296 Å, c = 10.273 Å, α = 105.04 °, β = 96.60 °, γ = 109.46 °
Li ×2 at 0.3278 0.9016 0.7728; neighbours 4 O at 1.88–1.97 Å
V ×1 at 0.0000 0.0000 0.5000; neighbours 6 O at 1.85–1.97 Å
V ×1 at 0.5000 0.5000 0.0000; neighbours 6 O at 1.86–1.96 Å
Fe ×2 at 0.2556 0.2609 0.2532; neighbours 6 O at 1.92–2.06 Å
P ×2 at 0.8586 0.1992 0.9687; neighbours 4 O at 1.52–1.54 Å
P ×2 at 0.3591 0.7028 0.4691; neighbours 4 O at 1.51–1.55 Å
H ×2 at 0.9429 0.9136 0.2502; neighbours 1 O at 0.98 Å
H ×2 at 0.3868 0.4218 0.7472; neighbours 1 O at 0.97 Å
O ×2 at 0.7874 0.5241 0.6073; neighbours 1 P at 1.51 Å, 1 Fe at 1.92 Å
O ×2 at 0.8683 0.7219 0.0802; neighbours 1 P at 1.54 Å, 1 V at 1.96 Å
O ×2 at 0.8371 0.1869 0.5633; neighbours 1 P at 1.55 Å, 1 V at 1.85 Å
O ×2 at 0.0814 0.7769 0.8781; neighbours 1 P at 1.52 Å, 1 Li at 1.92 Å, 1 Fe at 1.98 Å
O ×2 at 0.0189 0.9542 0.6806; neighbours 1 H at 0.98 Å, 1 V at 1.97 Å, 1 Li at 1.97 Å, 1 Fe at 2.06 Å
O ×2 at 0.3271 0.6827 0.0598; neighbours 1 P at 1.54 Å, 1 V at 1.86 Å
O ×2 at 0.3710 0.2134 0.5818; neighbours 1 P at 1.54 Å, 1 V at 1.95 Å
O ×2 at 0.3053 0.0237 0.1183; neighbours 1 P at 1.52 Å, 1 Li at 1.92 Å, 1 Fe at 2.03 Å
O ×2 at 0.5109 0.4522 0.1762; neighbours 1 H at 0.97 Å, 1 V at 1.93 Å, 1 Fe at 1.98 Å
O ×2 at 0.5730 0.2528 0.3750; neighbours 1 P at 1.52 Å, 1 Li at 1.88 Å, 1 Fe at 1.98 Å
Volume 173.2 Å³ per formula unit, formation energy -2.193 eV/atom